Relaxed crystal structures (computed, machine-learned potential, ±3 kJ/mol per atom)

### Dy2TeS2
Space group Immm (No. 71), 10 atoms in the conventional cell
Cell: a = 4.190 Å, b = 5.312 Å, c = 13.413 Å
Dy ×4 at 0.5000 0.5000 0.8350; neighbours 4 S at 2.71–2.73 Å, 2 Te at 3.05 Å
Te ×2 at 0.0000 0.5000 0.0000; neighbours 4 Dy at 3.05 Å
S ×4 at 0.0000 0.5000 0.7045; neighbours 4 Dy at 2.71–2.73 Å
Volume 149.3 Å³ per formula unit, formation energy -1025 kJ/mol

### TlDyS2
Space group R-3m (No. 166), 12 atoms in the conventional cell
Cell: a = 4.001 Å, c = 22.220 Å
Dy ×3 at 0.0000 0.0000 0.0000; neighbours 6 S at 2.74 Å
Tl ×3 at 0.6667 0.3333 0.8333; neighbours 6 S at 3.21 Å
S ×6 at 0.3333 0.6667 0.9336; neighbours 3 Dy at 2.74 Å, 3 Tl at 3.21 Å
Volume 102.7 Å³ per formula unit, formation energy -643 kJ/mol